JC2 (I4/mmm), J = Ca, Sr and Ba (calculated, machine-learned potential, ±5 kJ/mol per atom)

compound  a (Å)  c (Å)  J–C distance (Å)  formation energy (kJ/mol)
CaC2      3.853  6.394  2.57              -52
SrC2      4.072  6.784  2.76              -55
BaC2      4.329  7.202  2.97              -43

* * *

C polymorphs (±0.6 kJ/mol)

a) P6_3/mmc, 8.7 Å³ per formula unit, relative energy 0.0 kJ/mol
   C: 3 C at 1.42 Å
b) Cmmm, 7.1 Å³ per formula unit, relative energy 43.4 kJ/mol
   C: 3 to 4 C at 1.34–1.64 Å
c) Pa-3, 11.4 Å³ per formula unit, relative energy 40.3 kJ/mol
   C: 3 C at 1.39–1.45 Å

* * *

Crystal structures (±0.05 eV per atom)

### W3Mn3C
Space group Fd-3m (No. 227), 112 atoms in the conventional cell, origin choice 2
Cell: a = 11.128 Å
Mn ×16 at 0.0000 0.0000 0.0000; neighbours 6 Mn at 2.39 Å, 6 W at 2.81 Å
Mn ×32 at 0.0451 0.0451 0.2049; neighbours 6 Mn at 2.39–2.52 Å, 6 W at 2.69–2.81 Å
W ×48 at 0.3750 0.5697 0.3750; neighbours 2 C at 2.11 Å, 6 Mn at 2.69–2.81 Å, 8 W at 2.91–3.06 Å
C ×16 at 0.0000 0.0000 0.5000; neighbours 6 W at 2.11 Å
Volume 86.1 Å³ per formula unit, formation energy -0.40 eV per formula unit

### Y12Mn5C15
Space group P-62m (No. 189), 32 atoms in the conventional cell
Cell: a = 10.451 Å, c = 5.025 Å
Y ×3 at 0.7943 0.0000 0.0000; neighbours 4 C at 2.51 Å, 4 Mn at 3.17 Å, 9 Y at 3.44–3.89 Å
Y ×6 at 0.2694 0.4551 0.5000; neighbours 6 C at 2.35–2.81 Å, 3 Mn at 3.01–3.19 Å, 9 Y at 3.36–3.72 Å
Y ×3 at 0.4299 0.0000 0.0000; neighbours 8 C at 2.53–2.74 Å, 4 Mn at 3.10–3.84 Å, 11 Y at 3.68–3.89 Å
Mn ×3 at 0.1516 0.0000 0.5000; neighbours 3 C at 1.82–1.93 Å, 2 Mn at 2.74 Å, 8 Y at 3.01–3.84 Å
Mn ×2 at 0.3333 0.6667 0.0000; neighbours 3 C at 1.79 Å, 9 Y at 3.10–3.19 Å
C ×3 at 0.3259 0.0000 0.5000; neighbours 1 C at 1.35 Å, 1 Mn at 1.82 Å, 4 Y at 2.44–2.74 Å
C ×3 at 0.7945 0.0000 0.5000; neighbours 2 Mn at 1.93 Å, 4 Y at 2.35–2.51 Å
C ×3 at 0.4549 0.0000 0.5000; neighbours 1 C at 1.35 Å, 6 Y at 2.53–2.81 Å
C ×6 at 0.2800 0.4753 0.0000; neighbours 1 Mn at 1.79 Å, 5 Y at 2.52–2.72 Å
Volume 475.3 Å³ per formula unit, formation energy -14.63 eV per formula unit

### Y2MnC4
Space group Ibam (No. 72), 28 atoms in the conventional cell
Cell: a = 7.601 Å, b = 9.467 Å, c = 5.025 Å
Y ×8 at 0.3450 0.1460 0.0000; neighbours 9 C at 2.38–2.90 Å, 4 Mn at 3.22–3.77 Å, 9 Y at 3.44–4.28 Å
Mn ×4 at 0.0000 0.0000 0.7500; neighbours 4 C at 1.97 Å, 2 Mn at 2.51 Å, 8 Y at 3.22–3.77 Å
C ×8 at 0.8260 0.9204 0.5000; neighbours 1 C at 1.36 Å, 2 Mn at 1.97 Å, 4 Y at 2.50–2.90 Å
C ×8 at 0.6569 0.8719 0.5000; neighbours 1 C at 1.36 Å, 5 Y at 2.38–2.60 Å
Volume 90.4 Å³ per formula unit, formation energy -2.53 eV per formula unit

### MoC
Space group P6_3/mmc (No. 194), 8 atoms in the conventional cell
Cell: a = 2.997 Å, c = 10.651 Å
Mo ×4 at 0.6667 0.3333 0.8801; neighbours 6 C at 2.15–2.22 Å, 10 Mo at 2.77–3.09 Å
C ×2 at 0.0000 0.0000 0.0000; neighbours 6 Mo at 2.15 Å
C ×2 at 0.6667 0.3333 0.2500; neighbours 6 Mo at 2.22 Å
Volume 20.7 Å³ per formula unit, formation energy 0.10 eV per formula unit

* * *

Crystal structures (±1.2 kcal/mol per atom)

K3ZrC7O16
Space group P2_1/c (No. 14), 108 atoms in the conventional cell
Cell: a = 8.631 Å, b = 13.634 Å, c = 14.368 Å, β = 117.67 °
K ×4 at 0.2418 0.2592 0.4641; neighbours 8 O at 2.53–3.32 Å
K ×4 at 0.0260 0.9633 0.8044; neighbours 8 O at 2.65–3.53 Å
K ×4 at 0.3189 0.7647 0.7507; neighbours 10 O at 2.74–3.49 Å
Zr ×4 at 0.3309 0.0608 0.6899; neighbours 8 O at 2.14–2.32 Å
C ×4 at 0.4984 0.9578 0.8994; neighbours 2 O at 1.22–1.29 Å, 1 C at 1.54 Å
C ×4 at 0.6330 0.0365 0.9080; neighbours 2 O at 1.21–1.30 Å, 1 C at 1.54 Å
C ×4 at 0.6121 0.0320 0.6250; neighbours 2 O at 1.22–1.29 Å, 1 C at 1.55 Å
C ×4 at 0.5540 0.9269 0.6350; neighbours 2 O at 1.22–1.29 Å, 1 C at 1.55 Å
C ×4 at 0.1088 0.2174 0.7241; neighbours 2 O at 1.23–1.28 Å, 1 C at 1.55 Å
C ×4 at 0.2097 0.2721 0.6748; neighbours 2 O at 1.22–1.29 Å, 1 C at 1.55 Å
C ×4 at 0.0120 0.0418 0.4691; neighbours 2 O at 1.25 Å, 1 C at 1.52 Å
O ×4 at 0.3513 0.9648 0.8150; neighbours 1 C at 1.29 Å, 1 Zr at 2.16 Å, 2 K at 2.74–2.85 Å
O ×4 at 0.5330 0.8945 0.9662; neighbours 1 C at 1.22 Å, 2 K at 2.53–3.29 Å
O ×4 at 0.5742 0.0921 0.8249; neighbours 1 C at 1.30 Å, 1 Zr at 2.14 Å, 1 K at 2.91 Å
O ×4 at 0.7758 0.0417 0.9841; neighbours 1 C at 1.21 Å, 1 K at 2.71 Å
O ×4 at 0.5049 0.0984 0.6244; neighbours 1 C at 1.29 Å, 1 Zr at 2.17 Å, 2 K at 2.85–3.23 Å
O ×4 at 0.7495 0.0465 0.6223; neighbours 1 C at 1.22 Å, 1 K at 2.83 Å
O ×4 at 0.4274 0.9259 0.6592; neighbours 1 C at 1.29 Å, 1 Zr at 2.15 Å, 1 K at 2.93 Å
O ×4 at 0.6276 0.8551 0.6239; neighbours 1 C at 1.22 Å, 2 K at 2.57–3.53 Å
O ×4 at 0.1492 0.1261 0.7402; neighbours 1 C at 1.28 Å, 1 Zr at 2.20 Å, 2 K at 2.80–3.32 Å
O ×4 at 0.0065 0.2604 0.7474; neighbours 1 C at 1.23 Å, 3 K at 2.82–2.84 Å
O ×4 at 0.3340 0.2199 0.6743; neighbours 1 C at 1.29 Å, 1 Zr at 2.18 Å, 2 K at 2.74–2.80 Å
O ×4 at 0.1701 0.3545 0.6385; neighbours 1 C at 1.22 Å, 2 K at 2.65–3.13 Å
O ×4 at 0.1400 0.0967 0.5205; neighbours 1 C at 1.25 Å, 1 Zr at 2.27 Å, 1 K at 2.65 Å
O ×4 at 0.9022 0.0487 0.3747; neighbours 1 C at 1.25 Å, 1 Zr at 2.32 Å, 2 K at 2.92–3.19 Å
O ×4 at 0.8244 0.2761 0.9907; neighbours 1 O at 1.21 Å, 1 K at 3.10 Å
O ×4 at 0.7170 0.2488 0.5174; neighbours 1 O at 1.21 Å, 1 K at 3.49 Å
Volume 374.4 Å³ per formula unit, formation energy -1034 kcal/mol

K2PdC2
Space group P-3m1 (No. 164), 5 atoms in the conventional cell
Cell: a = 5.053 Å, c = 5.297 Å
K ×2 at 0.6667 0.3333 0.2196; neighbours 6 C at 2.97–3.42 Å, 3 Pd at 3.27 Å, 12 K at 3.73–5.05 Å
Pd ×1 at 0.0000 0.0000 0.5000; neighbours 2 C at 2.02 Å, 6 K at 3.27 Å
C ×2 at 0.0000 0.0000 0.1189; neighbours 1 C at 1.26 Å, 1 Pd at 2.02 Å, 6 K at 2.97–3.42 Å
Volume 117.1 Å³ per formula unit, formation energy -4 kcal/mol

K2PtC2
Space group P-3m1 (No. 164), 5 atoms in the conventional cell
Cell: a = 5.071 Å, c = 5.231 Å
K ×2 at 0.3333 0.6667 0.2767; neighbours 6 C at 2.98–3.44 Å, 3 Pt at 3.27 Å, 12 K at 3.75–5.07 Å
Pt ×1 at 0.0000 0.0000 0.0000; neighbours 2 C at 1.98 Å, 6 K at 3.27 Å
C ×2 at 0.0000 0.0000 0.3793; neighbours 1 C at 1.26 Å, 1 Pt at 1.98 Å, 6 K at 2.98–3.44 Å
Volume 116.5 Å³ per formula unit, formation energy -8 kcal/mol

La2C3
Space group I-43d (No. 220), 40 atoms in the conventional cell
Cell: a = 8.759 Å
La ×16 at 0.3029 0.3029 0.3029; neighbours 9 C at 2.69–2.99 Å, 11 La at 3.57–4.01 Å
C ×24 at 0.5000 0.2500 0.5496; neighbours 1 C at 1.32 Å, 6 La at 2.69–2.99 Å
Volume 84.0 Å³ per formula unit, formation energy -33 kcal/mol
Same arrangement of atoms: Y2C3, Nd2C3, Tb2C3, Sc2C3

LaC2
Space group I4/mmm (No. 139), 6 atoms in the conventional cell
Cell: a = 3.917 Å, c = 6.565 Å
La ×2 at 0.0000 0.0000 0.0000; neighbours 10 C at 2.64–2.84 Å, 12 La at 3.92–4.29 Å
C ×4 at 0.0000 0.0000 0.4018; neighbours 1 C at 1.29 Å, 5 La at 2.64–2.84 Å
Volume 50.3 Å³ per formula unit, formation energy -20 kcal/mol
Same arrangement of atoms: NdC2, UC2, PaC2, GdC2

LiLaC2N4
Space group P2_1/m (No. 11), 16 atoms in the conventional cell
Cell: a = 5.395 Å, b = 3.773 Å, c = 10.102 Å, β = 101.30 °
Li ×2 at 0.0992 0.2500 0.8547; neighbours 4 N at 2.06–2.10 Å
La ×2 at 0.4860 0.7500 0.6936; neighbours 8 N at 2.58–2.67 Å
C ×2 at 0.9274 0.2500 0.6093; neighbours 2 N at 1.22 Å
C ×2 at 0.7187 0.2500 0.9731; neighbours 2 N at 1.22–1.24 Å
N ×2 at 0.1533 0.2500 0.6589; neighbours 1 C at 1.22 Å, 1 Li at 2.06 Å, 2 La at 2.58 Å
N ×2 at 0.3022 0.7500 0.4343; neighbours 1 C at 1.23 Å, 3 La at 2.61–2.67 Å
N ×2 at 0.2597 0.7500 0.9046; neighbours 1 C at 1.22 Å, 2 Li at 2.10 Å, 1 La at 2.66 Å
N ×2 at 0.7096 0.2500 0.8492; neighbours 1 C at 1.24 Å, 1 Li at 2.09 Å, 2 La at 2.60 Å
Volume 100.8 Å³ per formula unit, formation energy -142 kcal/mol

* * *

Crystal structures (±6 kJ/mol per atom)

UTcC2
Space group Pnma (No. 62), 16 atoms in the conventional cell
Cell: a = 5.578 Å, b = 3.193 Å, c = 10.905 Å
U ×4 at 0.5830 0.2500 0.3571; neighbours 7 C at 2.38–2.47 Å, 10 U at 3.19–4.84 Å, 7 Tc at 3.22–3.26 Å
Tc ×4 at 0.9202 0.2500 0.6005; neighbours 5 C at 2.11–2.16 Å, 4 Tc at 2.85–3.19 Å, 7 U at 3.22–3.26 Å
C ×4 at 0.6621 0.2500 0.7452; neighbours 2 Tc at 2.14–2.16 Å, 4 U at 2.38–2.46 Å
C ×4 at 0.2448 0.2500 0.4939; neighbours 3 Tc at 2.11–2.15 Å, 3 U at 2.41–2.47 Å
Volume 48.6 Å³ per formula unit, formation energy −125 kJ/mol

Ti2CTe2
Space group P-3m1 (No. 164), 5 atoms in the conventional cell
Cell: a = 3.292 Å, c = 9.819 Å
Ti ×2 at 0.6667 0.3333 0.6120; neighbours 3 C at 2.20 Å, 3 Te at 2.80 Å, 9 Ti at 2.91–3.29 Å
Te ×2 at 0.3333 0.6667 0.8219; neighbours 3 Ti at 2.80 Å, 6 Te at 3.29 Å
C ×1 at 0.0000 0.0000 0.5000; neighbours 6 Ti at 2.20 Å
Volume 92.2 Å³ per formula unit, formation energy −356 kJ/mol

ThC2
Space group Pa-3 (No. 205), 12 atoms in the conventional cell
Cell: a = 5.765 Å
Th ×4 at 0.0000 0.5000 0.5000; neighbours 12 C at 2.55–3.32 Å, 12 Th at 4.08 Å
C ×8 at 0.4327 0.0673 0.9327; neighbours 1 C at 1.34 Å, 6 Th at 2.55–3.32 Å
Volume 47.9 Å³ per formula unit, formation energy 17 kJ/mol

Th5C
Space group R-3m (No. 166), 18 atoms in the conventional cell
Cell: a = 3.612 Å, c = 44.945 Å
Th ×6 at 0.0000 0.0000 0.3975; neighbours 15 Th at 3.56–5.07 Å
Th ×3 at 0.3333 0.6667 0.6667; neighbours 18 Th at 3.56–5.07 Å
Th ×6 at 0.3333 0.6667 0.4667; neighbours 3 C at 2.57 Å, 15 Th at 3.61–5.13 Å
C ×3 at 0.0000 0.0000 0.5000; neighbours 6 Th at 2.57 Å
Volume 169.3 Å³ per formula unit, formation energy −92 kJ/mol

* * *

Z2C3 (I-43d), Z = Sc, Y and La (±0.05 eV per atom)

{"compound": "Sc2C3", "a (Å)": "7.648", "Z–C distance (Å)": "2.33", "formation energy (eV per formula unit)": "-1.82"}
{"compound": "Y2C3", "a (Å)": "8.182", "Z–C distance (Å)": "2.49", "formation energy (eV per formula unit)": "-2.03"}
{"compound": "La2C3", "a (Å)": "8.759", "Z–C distance (Å)": "2.69", "formation energy (eV per formula unit)": "-1.45"}